Crystal structures (calculated, ±1.2 kcal/mol per atom)

### LaCu6
Space group Pnma (No. 62), 28 atoms in the conventional cell
Cell: a = 8.123 Å, b = 5.104 Å, c = 10.177 Å
La ×4 at 0.7393 0.2500 0.5641
Cu ×4 at 0.8530 0.2500 0.8582
Cu ×8 at 0.4351 0.9959 0.1905
Cu ×4 at 0.0983 0.2500 0.4846
Cu ×4 at 0.3184 0.7500 0.7455
Cu ×4 at 0.4368 0.2500 0.4005
Volume 105.5 Å³ per formula unit, formation energy -18 kcal/mol

### LaCu13
Space group Fm-3c (No. 226), 112 atoms in the conventional cell
Cell: a = 11.528 Å
La ×8 at 0.2500 0.2500 0.2500
Cu ×8 at 0.0000 0.0000 0.5000
Cu ×96 at 0.8833 0.0000 0.6799
Volume 191.5 Å³ per formula unit, formation energy -19 kcal/mol

### Li3Cu4La14O28
Space group C2/m (No. 12), 196 atoms in the conventional cell
Cell: a = 18.937 Å, b = 13.125 Å, c = 11.746 Å, β = 119.80 °
Li ×4 at 0.2140 0.5000 0.0711
Li ×4 at 0.3569 0.5000 0.7851
Li ×4 at 0.9290 0.5000 0.6432
La ×8 at 0.2859 0.3623 0.9283
La ×8 at 0.3549 0.6381 0.2824
La ×8 at 0.5716 0.1373 0.8576
La ×4 at 0.5000 0.3639 0.0000
La ×8 at 0.4275 0.3604 0.6449
La ×8 at 0.6426 0.8622 0.2144
La ×8 at 0.7141 0.8634 0.5709
La ×4 at 0.0000 0.3615 0.5000
Cu ×4 at 0.2848 0.5000 0.4282
Cu ×4 at 0.4281 0.5000 0.1416
Cu ×2 at 0.5000 0.5000 0.5000
Cu ×4 at 0.1425 0.5000 0.7142
Cu ×2 at 0.0000 0.5000 0.0000
O ×4 at 0.2469 0.5000 0.7490
O ×4 at 0.1777 0.5000 0.8883
O ×8 at 0.3571 0.3213 0.7841
O ×4 at 0.2500 0.5000 0.2531
O ×4 at 0.3927 0.5000 0.9659
O ×4 at 0.1794 0.5000 0.3927
O ×4 at 0.4664 0.5000 0.8216
O ×4 at 0.3229 0.5000 0.1067
O ×4 at 0.5000 0.8160 0.0000
O ×8 at 0.4283 0.3167 0.1429
O ×4 at 0.3206 0.5000 0.6037
O ×4 at 0.4636 0.5000 0.3177
O ×4 at 0.3905 0.5000 0.4640
O ×8 at 0.7144 0.1785 0.0719
O ×8 at 0.5710 0.8220 0.3563
O ×4 at 0.5000 0.6790 0.5000
O ×4 at 0.9653 0.5000 0.8263
O ×4 at 0.8956 0.5000 0.9648
O ×8 at 0.6433 0.8166 0.7150
O ×8 at 0.7138 0.3164 0.5708
O ×4 at 0.9618 0.5000 0.3208
O ×4 at 0.8928 0.5000 0.4599
Volume 633.4 Å³ per formula unit, formation energy -3437 kcal/mol

### LiCu2La7O14
Space group C2/m (No. 12), 192 atoms in the conventional cell
Cell: a = 18.896 Å, b = 13.132 Å, c = 11.711 Å, β = 119.76 °
Li ×4 at 0.2145 0.0000 0.0707
Li ×4 at 0.9287 0.0000 0.6423
La ×8 at 0.2873 0.8633 0.9259
La ×8 at 0.3549 0.1390 0.2822
La ×8 at 0.5717 0.6372 0.8575
La ×4 at 0.5000 0.8658 0.0000
La ×8 at 0.4260 0.8606 0.6480
La ×8 at 0.1424 0.8629 0.2141
La ×8 at 0.2163 0.8643 0.5749
La ×4 at 0.5000 0.3614 0.5000
Cu ×4 at 0.2854 0.0000 0.4282
Cu ×4 at 0.4283 0.0000 0.1428
Cu ×2 at 0.5000 0.0000 0.5000
Cu ×4 at 0.1425 0.0000 0.7142
Cu ×2 at 0.5000 0.5000 0.0000
O ×4 at 0.1781 0.0000 0.8886
O ×4 at 0.2468 0.0000 0.7494
O ×8 at 0.3566 0.8155 0.7832
O ×4 at 0.1812 0.0000 0.3948
O ×4 at 0.4679 0.0000 0.8235
O ×4 at 0.2506 0.0000 0.2535
O ×4 at 0.3233 0.0000 0.1064
O ×4 at 0.3942 0.0000 0.9695
O ×8 at 0.4284 0.1826 0.1434
O ×4 at 0.5000 0.6834 0.0000
O ×4 at 0.3200 0.0000 0.6015
O ×4 at 0.4642 0.0000 0.3200
O ×4 at 0.3912 0.0000 0.4646
O ×8 at 0.2146 0.1787 0.0729
O ×4 at 0.5000 0.1777 0.5000
O ×8 at 0.5705 0.3223 0.3557
O ×4 at 0.9652 0.0000 0.8259
O ×4 at 0.8957 0.0000 0.9659
O ×8 at 0.6432 0.3173 0.7146
O ×8 at 0.7126 0.8174 0.5694
O ×4 at 0.8919 0.0000 0.4599
O ×4 at 0.9624 0.0000 0.3214
Volume 315.4 Å³ per formula unit, formation energy -1673 kcal/mol

### LiCuLa4O8
Space group Cmmm (No. 65), 28 atoms in the conventional cell
Cell: a = 5.241 Å, b = 13.137 Å, c = 5.234 Å
Li ×2 at 0.0000 0.5000 0.5000
La ×4 at 0.0000 0.1385 0.5000
La ×4 at 0.5000 0.1371 0.0000
Cu ×2 at 0.5000 0.5000 0.0000
O ×8 at 0.7433 0.5000 0.2446
O ×4 at 0.5000 0.3165 0.0000
O ×4 at 0.5000 0.1780 0.5000
Volume 180.2 Å³ per formula unit, formation energy -992 kcal/mol

### MgLaCu2
Space group P6_3/mmc (No. 194), 8 atoms in the conventional cell
Cell: a = 4.595 Å, c = 9.011 Å
La ×2 at 0.6667 0.3333 0.7500
Mg ×2 at 0.0000 0.0000 0.5000
Cu ×4 at 0.3333 0.6667 0.5734
Volume 82.4 Å³ per formula unit, formation energy -16 kcal/mol

* * *

LaCuSi polymorphs (±7 meV/atom)

1) P-6m2, 63.6 Å³ per formula unit, energy above the lowest 23 meV/atom; a = 4.168 Å, c = 4.226 Å
   La (0.000, 0.000, 0.000): 6 Cu at 3.20 Å, 6 Si at 3.20 Å, 8 La at 4.17–4.23 Å
   Cu (0.333, 0.667, 0.500): 3 Si at 2.41 Å, 6 La at 3.20 Å
   Si (0.667, 0.333, 0.500): 3 Cu at 2.41 Å, 6 La at 3.20 Å

2) P6_3/mmc, 63.7 Å³ per formula unit, energy above the lowest 0 meV/atom; a = 4.247 Å, c = 8.158 Å
   La (0.000, 0.000, 0.500): 6 Si at 3.19 Å, 6 Cu at 3.19 Å, 8 La at 4.08–4.25 Å
   Cu (0.333, 0.667, 0.750): 3 Si at 2.45 Å, 6 La at 3.19 Å
   Si (0.667, 0.333, 0.750): 3 Cu at 2.45 Å, 6 La at 3.19 Å

* * *

LiCuLa4O8 polymorphs

A) C2/m, 180.5 Å³ per formula unit, relative energy 47 meV/atom
   Li: 6 O at 1.87–2.34 Å
   La: 9 O at 2.38–2.76 Å
   Cu: 6 O at 1.79–2.32 Å
   O: 0 to 2 Cu at 1.79–2.32 Å, 0 to 2 Li at 1.87–2.34 Å, 4 to 5 La at 2.38–2.76 Å

B) Cmmm, 180.2 Å³ per formula unit, relative energy 0 meV/atom
   Li: 6 O at 1.90–2.34 Å
   La: 9 O at 2.36–2.69 Å
   Cu: 6 O at 1.81–2.41 Å
   O: 0 to 1 Cu at 1.81–2.41 Å, 0 to 1 Li at 1.90–2.34 Å, 4 to 5 La at 2.36–2.69 Å

* * *

CuLa2O4 polymorphs (±5 kJ/mol)

a) I4/mmm, 99.3 Å³ per formula unit, energy above the lowest 0.0 kJ/mol; a = 3.987 Å, c = 12.490 Å
   La (0.000, 0.000, 0.648): 8 O at 2.37–2.72 Å
   Cu (0.500, 0.500, 0.500): 4 O at 1.99 Å
   O (0.500, 0.000, 0.000): 2 Cu at 1.99 Å, 4 La at 2.72 Å
   O (0.500, 0.000, 0.750): 4 La at 2.37 Å
b) Cmce, 94.1 Å³ per formula unit, energy above the lowest 8.8 kJ/mol; a = 5.311 Å, b = 13.062 Å, c = 5.424 Å
   La (0.500, 0.638, 0.490): 9 O at 2.34–3.07 Å
   Cu (0.500, 0.000, 0.500): 6 O at 1.90–2.42 Å
   O (0.750, 0.990, 0.250): 2 Cu at 1.90 Å, 4 La at 2.56–2.68 Å
   O (0.000, 0.684, 0.454): 5 La at 2.34–3.07 Å, 1 Cu at 2.42 Å
c) I4/mmm, 93.2 Å³ per formula unit, energy above the lowest 11.0 kJ/mol; a = 3.772 Å, c = 13.102 Å
   La (0.000, 0.000, 0.362): 9 O at 2.34–2.73 Å
   Cu (0.500, 0.500, 0.500): 6 O at 1.89–2.40 Å
   O (0.500, 0.000, 0.500): 2 Cu at 1.89 Å, 4 La at 2.61 Å
   O (0.000, 0.000, 0.184): 5 La at 2.34–2.73 Å, 1 Cu at 2.40 Å

* * *

Solid-state reactions, energies at 0 K

4 LaF3 + 3 HfCl4 -> 4 LaCl3 + 3 HfF4   -218 ± 20 kJ/mol
6 CdBr2 + Hf3N4 -> 2 Cd3N2 + 3 HfBr4   1353 ± 80 kJ/mol
4 GaCl3 + 3 ZrO2 -> 2 Ga2O3 + 3 ZrCl4   225 ± 40 kJ/mol
3 BeSe + 2 NdCl3 -> 3 BeCl2 + Nd2Se3   119 ± 40 kJ/mol
4 YI3 + 3 ZrCl4 -> 4 YCl3 + 3 ZrI4   -76 ± 20 kJ/mol
2 Cd3N2 + 3 HfTe2 -> 6 CdTe + Hf3N4   -1403 ± 60 kJ/mol

* * *

2 LaF3 + Lu2Se3 -> La2Se3 + 2 LuF3   -6 ± 40 kJ/mol
2 KF + CaCl2 -> 2 KCl + CaF2   -169 ± 5 kJ/mol
Cs2S + CdF2 -> 2 CsF + CdS   -199 ± 13 kJ/mol
Li3N + AlF3 -> 3 LiF + AlN   -491 ± 30 kJ/mol

* * *

Lowest-energy products of mixtures of solids, 0 K

LaF3 + ReF7: no products of lower energy found

Tm2O3 + SiO2 → Tm2SiO5
Formation energies (kJ/mol): Tm2O3 -1901; SiO2 -922; Tm2SiO5 -2884.
ΔE = 1×(-2884) − 1×(-1901) − 1×(-922) = -61 ± 13 kJ/mol

* * *

Bond lengths by coordination number

{"bond": "La(III)–F", "neighbours": "8", "average length, median (Å)": "2.41", "average length, middle 80% (Å)": "2.40–2.43", "crystals": "5", "example": "LaZrF7"}
{"bond": "La(III)–F", "neighbours": "9", "average length, median (Å)": "2.45", "average length, middle 80% (Å)": "2.43–2.45", "crystals": "5", "example": "KLaF4"}

* * *

LaF3 polymorphs (±0.6 kcal/mol)

a) Pmmn, 49.5 Å³ per formula unit, energy above the lowest 9.0 kcal/mol
   La: 12 F at 2.44–2.81 Å
   F: 4 La at 2.44–2.81 Å
   F: 4 La at 2.59–2.66 Å
b) P-3c1, 53.9 Å³ per formula unit, energy above the lowest 0.0 kcal/mol
   La: 11 F at 2.40–3.01 Å
   F: 3 La at 2.45 Å
   F: 3 La at 2.40 Å
   F: 4 La at 2.45–3.01 Å
c) Fm-3m, 48.3 Å³ per formula unit, energy above the lowest 13.8 kcal/mol
   La: 14 F at 2.50–2.89 Å
   F: 6 La at 2.89 Å
   F: 4 La at 2.50 Å
d) P-3, 53.8 Å³ per formula unit, energy above the lowest 0.0 kcal/mol
   La: 11 F at 2.40–3.07 Å
   F: 3 La at 2.40 Å
   F: 3 La at 2.40 Å
   F: 3 La at 2.44 Å
   F: 4 La at 2.45–2.95 Å
   F: 4 La at 2.45–3.07 Å
e) I4/mmm, 48.2 Å³ per formula unit, energy above the lowest 12.8 kcal/mol
   La: 14 F at 2.52–3.30 Å
   F: 4 La at 2.52 Å
   F: 6 La at 2.70–3.30 Å
f) P6_3/mmc, 54.1 Å³ per formula unit, energy above the lowest 1.9 kcal/mol
   La: 11 F at 2.39–2.69 Å
   F: 4 La at 2.42–2.69 Å
   F: 3 La at 2.39 Å

* * *

Lowest-energy products of mixtures of solids, 0 K

LaF3 + TlF3: no products of lower energy found
BeI2 + 2 Li → Be + 2 LiI   -334 ± 10 kJ/mol
RuS2 + Ir: no products of lower energy found
HgO + Tl2O3: no products of lower energy found
InI3 + Ga → GaI2 + InI   -34 ± 10 kJ/mol
MoCl4 + ReCl4: no products of lower energy found
15 TlI + 5 CdI2 → Tl3Cd2I7 + 3 Tl4CdI6   -58 ± 30 kJ/mol
EuI2 + Sm: no products of lower energy found